Relaxed crystal structure (calculated, from a machine-learned potential, ±1.2 kcal/mol per atom)

Eu4As3
Space group I-43d (No. 220), 28 atoms in the conventional cell
Cell: a = 9.158 Å
Eu ×16 at 0.9318 0.4318 0.0682
As ×12 at 0.0000 0.7500 0.1250
Volume 192.0 Å³ per formula unit, formation energy -217 kcal/mol

* * *

Crystal structures of EuAs (±7 meV/atom)

a) P-62m, 57.8 Å³ per formula unit, energy above the lowest 0 meV/atom
   Eu: 6 As at 3.12–3.16 Å, 10 Eu at 4.09–4.53 Å
   Eu: 6 As at 3.07–3.11 Å, 12 Eu at 4.09–4.83 Å
   As: 1 As at 2.50 Å, 6 Eu at 3.11–3.12 Å
   As: 1 As at 2.58 Å, 6 Eu at 3.07–3.16 Å

b) P-6m2, 57.9 Å³ per formula unit, energy above the lowest 27 meV/atom
   Eu: 6 As at 3.20 Å, 12 Eu at 4.05–4.73 Å
   Eu: 6 As at 3.03 Å, 12 Eu at 4.05–4.73 Å
   As: 1 As at 2.65 Å, 6 Eu at 3.03–3.20 Å

* * *

Isostructural JEuAsS3, J = K, Rb and Cs, P2_1/c (No. 14) (±0.7 kcal/mol per atom)

compound  a (Å)  b (Å)  c (Å)  β (°)  volume per formula unit (Å³)  J–S distance (Å)  energy of formation (kcal/mol)
KEuAsS3   8.871  8.388  8.553  107.5  151.7                         3.14              -187
RbEuAsS3  9.096  8.402  8.640  106.6  158.2                         3.28              -189
CsEuAsS3  9.408  8.437  8.741  105.6  167.1                         3.44              -192

* * *

Isostructural EuAuM, M = P, As and Sb, P6_3/mmc (No. 194) (±5 kJ/mol per atom)

compound  a (Å)  c (Å)  volume per formula unit (Å³)  M–Au distance (Å)  formation energy (kJ/mol)
EuAuP     4.284  8.274  65.7                          2.47               -281
EuAuAs    4.423  8.272  70.1                          2.55               -287
EuAuSb    4.646  8.492  79.4                          2.68               -281

* * *

Crystal structures of EuAu3 (±7 meV/atom)

1) I4/mmm, 81.9 Å³ per formula unit, relative energy 41 meV/atom
   Eu: 14 Au at 3.03–4.07 Å, 4 Eu at 4.48 Å
   Au: 4 Eu at 3.03 Å, 8 Au at 3.03–3.17 Å
   Au: 8 Au at 3.03 Å, 6 Eu at 3.17–4.07 Å

2) P6_3/mmc, 85.3 Å³ per formula unit, relative energy 0 meV/atom
   Eu: 12 Au at 3.13–3.25 Å, 8 Eu at 4.42–4.68 Å
   Au: 6 Au at 2.87–2.89 Å, 4 Eu at 3.13–3.25 Å

3) Fm-3m, 82.8 Å³ per formula unit, relative energy 44 meV/atom
   Eu: 14 Au at 3.00–3.46 Å, 12 Eu at 4.89 Å
   Au: 4 Au at 3.00 Å, 4 Eu at 3.00 Å
   Au: 8 Au at 3.00 Å, 6 Eu at 3.46 Å

* * *

Relaxed crystal structures (±0.05 eV/atom)

EuAu5
Space group P6/mmm (No. 191), 6 atoms in the conventional cell
Cell: a = 5.574 Å, c = 4.552 Å
Eu ×1 at 0.0000 0.0000 0.0000; neighbours 18 Au at 3.22–3.60 Å, 2 Eu at 4.55 Å
Au ×2 at 0.3333 0.6667 0.0000; neighbours 9 Au at 2.79–3.22 Å, 3 Eu at 3.22 Å
Au ×3 at 0.5000 0.0000 0.5000; neighbours 8 Au at 2.79 Å, 4 Eu at 3.60 Å
Volume 122.5 Å³ per formula unit, formation energy -0.394 eV/atom

Eu7Au3
Space group P6_3mc (No. 186), 20 atoms in the conventional cell
Cell: a = 10.749 Å, c = 6.845 Å
Eu ×2 at 0.3333 0.6667 0.0372; neighbours 3 Au at 3.08 Å, 12 Eu at 3.86–4.18 Å
Eu ×6 at 0.7497 0.8749 0.2428; neighbours 4 Au at 3.15–4.10 Å, 11 Eu at 3.96–4.14 Å
Eu ×6 at 0.9188 0.4594 0.0430; neighbours 4 Au at 3.15–3.76 Å, 11 Eu at 3.74–4.18 Å
Au ×6 at 0.3788 0.1894 0.3160; neighbours 9 Eu at 3.08–4.10 Å
Volume 342.4 Å³ per formula unit, formation energy -0.483 eV/atom

EuAu3
Space group Fm-3m (No. 225), 16 atoms in the conventional cell
Cell: a = 6.918 Å
Eu ×4 at 0.0000 0.0000 0.5000; neighbours 14 Au at 3.00–3.46 Å, 12 Eu at 4.89 Å
Au ×8 at 0.2500 0.7500 0.2500; neighbours 4 Au at 3.00 Å, 4 Eu at 3.00 Å
Au ×4 at 0.0000 0.0000 0.0000; neighbours 8 Au at 3.00 Å, 6 Eu at 3.46 Å
Volume 82.8 Å³ per formula unit, formation energy -0.382 eV/atom

EuAu3
Space group I4/mmm (No. 139), 8 atoms in the conventional cell
Cell: a = 4.484 Å, c = 8.142 Å
Eu ×2 at 0.5000 0.5000 0.5000; neighbours 14 Au at 3.03–4.07 Å, 4 Eu at 4.48 Å
Au ×4 at 0.5000 0.0000 0.7500; neighbours 4 Eu at 3.03 Å, 8 Au at 3.03–3.17 Å
Au ×2 at 0.0000 0.0000 0.5000; neighbours 8 Au at 3.03 Å, 6 Eu at 3.17–4.07 Å
Volume 81.9 Å³ per formula unit, formation energy -0.386 eV/atom

EuAu2
Space group Imma (No. 74), 12 atoms in the conventional cell
Cell: a = 4.708 Å, b = 7.290 Å, c = 8.138 Å
Eu ×4 at 0.5000 0.2500 0.9592; neighbours 12 Au at 3.23–3.41 Å, 6 Eu at 3.70–4.71 Å
Au ×8 at 0.0000 0.5457 0.8367; neighbours 4 Au at 2.74–2.98 Å, 6 Eu at 3.23–3.41 Å
Volume 69.8 Å³ per formula unit, formation energy -0.663 eV/atom

EuAu3Ga4
Space group P4/mmm (No. 123), 8 atoms in the conventional cell
Cell: a = 4.290 Å, c = 8.604 Å
Eu ×1 at 0.5000 0.5000 0.5000; neighbours 8 Au at 3.32 Å, 8 Ga at 3.53 Å, 4 Eu at 4.29 Å
Ga ×4 at 0.5000 0.0000 0.1734; neighbours 4 Au at 2.59–2.61 Å, 5 Ga at 2.98–3.03 Å, 2 Eu at 3.53 Å
Au ×2 at 0.0000 0.0000 0.3420; neighbours 4 Ga at 2.59 Å, 1 Au at 2.72 Å, 4 Eu at 3.32 Å
Au ×1 at 0.5000 0.5000 0.0000; neighbours 8 Ga at 2.61 Å
Volume 158.3 Å³ per formula unit, formation energy -0.462 eV/atom

EuAuGe
Space group Imm2 (No. 44), 12 atoms in the conventional cell
Cell: a = 4.566 Å, b = 7.348 Å, c = 7.819 Å
Eu ×2 at 0.5000 0.5000 0.2055; neighbours 6 Au at 3.12–3.20 Å, 6 Ge at 3.21–3.40 Å, 6 Eu at 3.72–4.57 Å
Eu ×2 at 0.0000 0.5000 0.6281; neighbours 6 Ge at 3.11–3.26 Å, 6 Au at 3.25–3.33 Å, 6 Eu at 3.72–4.57 Å
Ge ×4 at 0.0000 0.8139 0.3335; neighbours 3 Au at 2.65–2.69 Å, 1 Ge at 2.74 Å, 6 Eu at 3.11–3.40 Å
Au ×4 at 0.5000 0.7844 0.5025; neighbours 3 Ge at 2.65–2.69 Å, 6 Eu at 3.12–3.33 Å, 1 Au at 3.17 Å
Volume 65.6 Å³ per formula unit, formation energy -0.749 eV/atom

Eu2AuGe3
Space group P-6m2 (No. 187), 6 atoms in the conventional cell
Cell: a = 4.352 Å, c = 8.728 Å
Eu ×2 at 0.3333 0.6667 0.2427; neighbours 9 Ge at 3.29–3.37 Å, 3 Au at 3.29 Å, 8 Eu at 4.24–4.49 Å
Ge ×1 at 0.6667 0.3333 0.5000; neighbours 3 Ge at 2.51 Å, 6 Eu at 3.37 Å
Ge ×1 at 0.0000 0.0000 0.0000; neighbours 3 Au at 2.51 Å, 6 Eu at 3.29 Å
Ge ×1 at 0.0000 0.0000 0.5000; neighbours 3 Ge at 2.51 Å, 6 Eu at 3.37 Å
Au ×1 at 0.6667 0.3333 0.0000; neighbours 3 Ge at 2.51 Å, 6 Eu at 3.29 Å
Volume 143.2 Å³ per formula unit, formation energy -0.590 eV/atom

* * *

Relaxed crystal structures (±0.07 eV per atom)

Eu2Pd3AuSi4
Space group P-4m2 (No. 115), 10 atoms in the conventional cell
Cell: a = 4.240 Å, c = 9.920 Å
Eu ×2 at 0.0000 0.5000 0.2487
Si ×2 at 0.5000 0.0000 0.3653
Si ×2 at 0.0000 0.5000 0.8749
Pd ×1 at 0.5000 0.5000 0.0000
Pd ×1 at 0.5000 0.5000 0.5000
Pd ×1 at 0.0000 0.0000 0.0000
Au ×1 at 0.0000 0.0000 0.5000
Volume 178.4 Å³ per formula unit, formation energy -7.24 eV per formula unit

---

Cr2FeS4
Space group Fd-3m (No. 227), 56 atoms in the conventional cell, origin choice 2
Cell: a = 9.967 Å
Cr ×16 at 0.2500 0.5000 0.2500
Fe ×8 at 0.6250 0.1250 0.6250
S ×32 at 0.4904 0.2596 0.4904
Volume 123.8 Å³ per formula unit, formation energy -5.83 eV per formula unit

---

NaNdSi6O14
Space group Ibam (No. 72), 176 atoms in the conventional cell
Cell: a = 7.630 Å, b = 15.351 Å, c = 19.579 Å
Na ×4 at 0.0000 0.0000 0.7500
Na ×4 at 0.5000 0.0000 0.5000
Nd ×8 at 0.0000 0.2290 0.7500
Si ×16 at 0.6508 0.1198 0.3520
Si ×16 at 0.7390 0.0781 0.8527
Si ×8 at 0.2321 0.8344 0.5000
Si ×8 at 0.1796 0.1329 0.5000
O ×16 at 0.1660 0.3753 0.4353
O ×16 at 0.0930 0.1165 0.6815
O ×16 at 0.2568 0.0784 0.5635
O ×16 at 0.7388 0.1973 0.3116
O ×16 at 0.2869 0.9767 0.3307
O ×16 at 0.4419 0.1300 0.3326
O ×8 at 0.0303 0.8641 0.5000
O ×8 at 0.2587 0.2300 0.5000
Volume 286.7 Å³ per formula unit, formation energy -70.92 eV per formula unit

---

Mg4Si3
Space group P-1 (No. 2), 14 atoms in the conventional cell
Cell: a = 6.578 Å, b = 6.790 Å, c = 7.087 Å, α = 114.69 °, β = 96.28 °, γ = 101.54 °
Mg ×2 at 0.1781 0.4231 0.3800
Mg ×2 at 0.2673 0.9487 0.0383
Mg ×2 at 0.7572 0.5650 0.0311
Mg ×2 at 0.5683 0.7940 0.4353
Si ×2 at 0.4491 0.6435 0.7705
Si ×2 at 0.9190 0.0268 0.3121
Si ×2 at 0.1532 0.7939 0.3294
Volume 137.5 Å³ per formula unit, formation energy 0.19 eV per formula unit

---

LaCePt2
Space group Amm2 (No. 38), 8 atoms in the conventional cell
Cell: a = 4.473 Å, b = 3.927 Å, c = 11.043 Å
La ×2 at 0.0000 0.0000 0.1378
Ce ×2 at 0.5000 0.5000 0.3643
Pt ×2 at 0.5000 0.5000 0.0877
Pt ×2 at 0.0000 0.0000 0.4102
Volume 97.0 Å³ per formula unit, formation energy -4.38 eV per formula unit

---

UH2Cl2O3
Space group P2_1/m (No. 11), 16 atoms in the conventional cell
Cell: a = 5.448 Å, b = 8.646 Å, c = 5.936 Å, β = 100.61 °
U ×2 at 0.0669 0.7500 0.0953
H ×4 at 0.4382 0.8387 0.5387
Cl ×4 at 0.1893 0.0518 0.2406
O ×2 at 0.8144 0.7500 0.2404
O ×2 at 0.3189 0.7500 0.9496
O ×2 at 0.3475 0.7500 0.4679
Volume 137.4 Å³ per formula unit, formation energy -16.44 eV per formula unit

---

Li3Fe2P2O8F2
Space group P-1 (No. 2), 17 atoms in the conventional cell
Cell: a = 5.131 Å, b = 5.285 Å, c = 7.232 Å, α = 106.92 °, β = 107.76 °, γ = 97.16 °
Li ×1 at 0.5000 0.0000 0.5000
Li ×2 at 0.7530 0.4118 0.8463
Fe ×1 at 0.0000 0.0000 0.0000
Fe ×1 at 0.0000 0.0000 0.5000
P ×2 at 0.6637 0.3641 0.2403
O ×2 at 0.8765 0.3403 0.1251
O ×2 at 0.7261 0.2199 0.3962
O ×2 at 0.6655 0.6636 0.3399
O ×2 at 0.3638 0.2411 0.0754
F ×2 at 0.8491 0.0812 0.7418
Volume 173.7 Å³ per formula unit, formation energy -42.44 eV per formula unit

---

V2CrRe
Space group Fm-3m (No. 225), 16 atoms in the conventional cell
Cell: a = 5.962 Å
V ×8 at 0.2500 0.2500 0.2500
Cr ×4 at 0.5000 0.0000 0.5000
Re ×4 at 0.0000 0.0000 0.5000
Volume 53.0 Å³ per formula unit, formation energy -0.94 eV per formula unit

* * *

Relaxed crystal structure (±5 kJ/mol per atom)

Eu3Au
Space group Pnma (No. 62), 16 atoms in the conventional cell
Cell: a = 8.020 Å, b = 10.272 Å, c = 7.019 Å
Eu ×8 at 0.1767 0.5640 0.3358
Eu ×4 at 0.0341 0.7500 0.8576
Au ×4 at 0.3799 0.7500 0.0524
Volume 144.6 Å³ per formula unit, formation energy -159 kJ/mol